Relaxed crystal structure (computed, from a machine-learned potential, ±0.03 eV per atom)

N2S3
Space group P1 (No. 1), 10 atoms in the conventional cell
Cell: a = 4.023 Å, b = 6.532 Å, c = 19.034 Å, α = 90.06 °, β = 90.18 °, γ = 106.53 °
S ×1 at 0.1711 0.7209 0.3335
S ×1 at 0.9086 0.7336 0.6812
S ×1 at 0.6377 0.2141 0.6642
S ×1 at 0.4382 0.2413 0.3211
S ×1 at 0.5662 0.4701 0.7023
S ×1 at 0.0961 0.9789 0.2981
N ×1 at 0.6110 0.5231 0.4796
N ×1 at 0.1139 0.0025 0.5160
N ×1 at 0.9413 0.0668 0.4834
N ×1 at 0.4355 0.5487 0.5206
Volume 239.7 Å³ per formula unit, formation energy 1.16 eV per formula unit